## Relaxed crystal structure (calculated, ±0.05 eV/atom)

Ho2Pd2Pb
Space group P4/mbm (No. 127), 10 atoms in the conventional cell
Cell: a = 7.695 Å, c = 3.614 Å
Ho ×4; neighbours 6 Pd at 2.85–2.94 Å, 4 Pb at 3.38 Å, 7 Ho at 3.61–4.03 Å
Pd ×4; neighbours 1 Pd at 2.75 Å, 6 Ho at 2.85–2.94 Å, 2 Pb at 3.04 Å
Pb ×2; neighbours 4 Pd at 3.04 Å, 8 Ho at 3.38 Å, 2 Pb at 3.61 Å
Volume 107.0 Å³ per formula unit, formation energy -0.947 eV/atom
Same arrangement of atoms: Dy2Pd2Pb